Relaxed crystal structures (computed, from a machine-learned potential, ±0.7 kcal/mol per atom)

Rb2LiMnF6
Space group I4/mmm (No. 139), 20 atoms in the conventional cell
Cell: a = 5.797 Å, c = 8.111 Å
Rb ×4 at 0.0000 0.5000 0.2500; neighbours 12 F at 2.89 Å
Li ×2 at 0.5000 0.5000 0.0000; neighbours 6 F at 1.95–2.24 Å
Mn ×2 at 0.0000 0.0000 0.0000; neighbours 6 F at 1.86–2.11 Å
F ×4 at 0.5000 0.5000 0.7601; neighbours 1 Li at 1.95 Å, 1 Mn at 2.11 Å, 4 Rb at 2.90 Å
F ×8 at 0.2730 0.2730 0.5000; neighbours 1 Mn at 1.86 Å, 1 Li at 2.24 Å, 4 Rb at 2.89 Å
Volume 136.3 Å³ per formula unit, formation energy -697 kcal/mol

---

NaLi2MoF6
Space group Fm-3m (No. 225), 40 atoms in the conventional cell
Cell: a = 8.291 Å
Na ×4 at 0.5000 0.0000 0.0000; neighbours 6 F at 2.13 Å
Li ×8 at 0.2500 0.7500 0.7500
Mo ×4 at 0.5000 0.5000 0.0000; neighbours 6 F at 2.02 Å
F ×24 at 0.5000 0.0000 0.7436; neighbours 1 Mo at 2.02 Å, 1 Na at 2.13 Å
Volume 142.5 Å³ per formula unit, formation energy -584 kcal/mol